Crystal structure (calculated, machine-learned potential, ±0.03 eV/atom)

### Na4ZnSi2GeSO12
Space group Cc (No. 9), 84 atoms in the conventional cell
Cell: a = 14.268 Å, b = 10.032 Å, c = 8.771 Å, β = 125.63 °
Na ×4 at 0.0122 0.4173 0.2187; neighbours 6 O at 2.31–2.71 Å
Na ×4 at 0.2986 0.4533 0.8711; neighbours 6 O at 2.22–3.01 Å
Na ×4 at 0.2410 0.9364 0.6633; neighbours 7 O at 2.23–3.04 Å
Na ×4 at 0.2740 0.2187 0.4959; neighbours 5 O at 2.27–2.84 Å
Zn ×4 at 0.4385 0.3224 0.3637; neighbours 4 O at 1.86–2.08 Å
Si ×4 at 0.0046 0.0772 0.2484; neighbours 4 O at 1.58–1.65 Å
Si ×4 at 0.3490 0.1603 0.9901; neighbours 4 O at 1.57–1.72 Å
Ge ×4 at 0.0925 0.1817 0.6351; neighbours 4 O at 1.74–1.79 Å
S ×4 at 0.6243 0.1310 0.5176; neighbours 4 O at 1.46–1.52 Å
O ×4 at 0.4165 0.5042 0.2748; neighbours 1 Si at 1.58 Å, 1 Zn at 1.94 Å, 2 Na at 2.32–2.95 Å
O ×4 at 0.5158 0.0689 0.4597; neighbours 1 S at 1.46 Å, 2 Na at 2.31–2.58 Å
O ×4 at 0.3412 0.2251 0.1455; neighbours 1 Si at 1.57 Å, 1 Zn at 1.86 Å, 1 Na at 2.23 Å
O ×4 at 0.0732 0.0244 0.6960; neighbours 1 Si at 1.65 Å, 1 Ge at 1.74 Å, 1 Na at 2.72 Å
O ×4 at 0.9707 0.2851 0.5176; neighbours 1 Si at 1.70 Å, 1 Ge at 1.75 Å
O ×4 at 0.0981 0.2323 0.9276; neighbours 1 S at 1.52 Å, 1 Zn at 2.08 Å, 1 Na at 2.53 Å
O ×4 at 0.4455 0.3090 0.5902; neighbours 1 Si at 1.61 Å, 1 Zn at 1.94 Å, 3 Na at 2.27–3.01 Å
O ×4 at 0.3320 0.9963 0.4751; neighbours 1 Si at 1.58 Å, 4 Na at 2.34–2.70 Å
O ×4 at 0.1974 0.3496 0.2229; neighbours 1 S at 1.48 Å, 4 Na at 2.34–3.04 Å
O ×4 at 0.1077 0.1444 0.4509; neighbours 1 Si at 1.65 Å, 1 Ge at 1.79 Å, 2 Na at 2.29–2.70 Å
O ×4 at 0.1781 0.5474 0.4527; neighbours 1 S at 1.46 Å, 2 Na at 2.22–2.42 Å
O ×4 at 0.2393 0.2314 0.7831; neighbours 1 Si at 1.72 Å, 1 Ge at 1.78 Å, 2 Na at 2.35–2.84 Å
Volume 255.1 Å³ per formula unit, formation energy -2.284 eV/atom


Crystal structures (±0.05 eV/atom)

Zr9Ti3P4
Space group Pmm2 (No. 25), 16 atoms in the conventional cell
Cell: a = 3.418 Å, b = 3.684 Å, c = 25.239 Å
Zr ×1; neighbours 4 P at 2.62 Å, 2 Ti at 3.16 Å, 9 Zr at 3.20–3.80 Å
Zr ×1; neighbours 4 P at 2.64 Å, 6 Ti at 3.08–3.19 Å, 4 Zr at 3.42–3.68 Å
Zr ×1; neighbours 4 P at 2.63 Å, 6 Ti at 3.09–3.18 Å, 4 Zr at 3.42–3.68 Å
Zr ×1; neighbours 4 P at 2.64 Å, 4 Ti at 3.07 Å, 6 Zr at 3.39–3.68 Å
Zr ×1; neighbours 13 Zr at 3.07–3.68 Å
Zr ×1; neighbours 14 Zr at 3.09–3.80 Å
Zr ×1; neighbours 2 P at 2.65 Å, 11 Zr at 3.17–3.69 Å
Zr ×1; neighbours 14 Zr at 3.07–3.69 Å
Zr ×1; neighbours 1 P at 2.73 Å, 13 Zr at 3.10–3.68 Å
Ti ×1; neighbours 3 P at 2.50–2.58 Å, 6 Zr at 3.08–3.16 Å, 4 Ti at 3.42–3.68 Å
Ti ×1; neighbours 3 P at 2.49–2.58 Å, 6 Zr at 3.09–3.19 Å, 4 Ti at 3.42–3.68 Å
Ti ×1; neighbours 3 P at 2.49–2.59 Å, 6 Zr at 3.07–3.18 Å, 4 Ti at 3.42–3.68 Å
P ×1; neighbours 2 Ti at 2.50 Å, 5 Zr at 2.62–2.73 Å
P ×1; neighbours 3 Ti at 2.49–2.58 Å, 4 Zr at 2.64 Å
P ×1; neighbours 3 Ti at 2.49–2.58 Å, 4 Zr at 2.63 Å
P ×1; neighbours 1 Ti at 2.59 Å, 6 Zr at 2.64 Å
Volume 317.8 Å³ per formula unit, formation energy -0.600 eV/atom

H2SO5
Space group Pbca (No. 61), 64 atoms in the conventional cell
Cell: a = 6.239 Å, b = 14.072 Å, c = 7.648 Å
H ×8; neighbours 1 O at 1.00 Å
H ×8; neighbours 1 O at 0.99 Å
S ×8; neighbours 4 O at 1.41–1.61 Å
O ×8; neighbours 1 H at 1.00 Å, 1 S at 1.53 Å
O ×8; neighbours 1 S at 1.42 Å
O ×8; neighbours 1 S at 1.41 Å
O ×8; neighbours 1 O at 1.45 Å, 1 S at 1.61 Å
O ×8; neighbours 1 H at 0.99 Å, 1 O at 1.45 Å
Volume 83.9 Å³ per formula unit, formation energy -0.996 eV/atom

InGa3
Space group P6_3/mmc (No. 194), 8 atoms in the conventional cell
Cell: a = 6.102 Å, c = 4.984 Å
In ×2; neighbours 12 Ga at 3.05–3.08 Å
Ga ×6; neighbours 6 Ga at 2.97–3.02 Å, 4 In at 3.05–3.08 Å
Volume 80.3 Å³ per formula unit, formation energy 0.062 eV/atom
Same arrangement of atoms: Hg3Pb

Li2HgBi
Space group I4/mmm (No. 139), 8 atoms in the conventional cell
Cell: a = 4.671 Å, c = 7.359 Å
Li ×4; neighbours 4 Hg at 2.97 Å, 4 Bi at 2.97 Å
Hg ×2; neighbours 8 Li at 2.97 Å, 4 Bi at 3.30 Å
Bi ×2; neighbours 8 Li at 2.97 Å, 4 Hg at 3.30 Å
Volume 80.3 Å³ per formula unit, formation energy -0.442 eV/atom

Ge2S5
Space group P-1 (No. 2), 28 atoms in the conventional cell
Cell: a = 7.628 Å, b = 9.389 Å, c = 10.003 Å, α = 83.06 °, β = 74.98 °, γ = 89.52 °
Ge ×2; neighbours 4 S at 2.22–2.25 Å
Ge ×2; neighbours 4 S at 2.22–2.25 Å
Ge ×2; neighbours 4 S at 2.21–2.24 Å
Ge ×2; neighbours 4 S at 2.21–2.24 Å
S ×2; neighbours 2 Ge at 2.21 Å
S ×2; neighbours 2 Ge at 2.21 Å
S ×2; neighbours 2 Ge at 2.23 Å
S ×2; neighbours 2 Ge at 2.21 Å
S ×2; neighbours 2 Ge at 2.23 Å
S ×2; neighbours 2 Ge at 2.22 Å
S ×2; neighbours 1 S at 2.07 Å, 1 Ge at 2.24 Å
S ×2; neighbours 1 S at 2.08 Å, 1 Ge at 2.25 Å
S ×2; neighbours 1 S at 2.07 Å, 1 Ge at 2.24 Å
S ×2; neighbours 1 S at 2.08 Å, 1 Ge at 2.25 Å
Volume 171.7 Å³ per formula unit, formation energy -0.323 eV/atom

Cu4BrCl3
Space group P4/mmm (No. 123), 8 atoms in the conventional cell
Cell: a = 3.688 Å, c = 10.200 Å
Cu ×2; neighbours 5 Cl at 2.47–2.61 Å, 1 Br at 2.63 Å
Cu ×1; neighbours 6 Cl at 2.48–2.61 Å
Cu ×1; neighbours 4 Br at 2.61 Å, 2 Cl at 2.62 Å
Br ×1; neighbours 6 Cu at 2.61–2.63 Å
Cl ×2; neighbours 6 Cu at 2.48–2.62 Å
Cl ×1; neighbours 6 Cu at 2.47–2.61 Å
Volume 138.8 Å³ per formula unit, formation energy -0.545 eV/atom
Same arrangement of atoms: SnPb3Te4, Ca3CdO4, CaCd3O4, AlZr3N4